## Crystal structures (computed, from a machine-learned potential, ±0.03 eV per atom)

### CdAs2O6
Space group P-31m (No. 162), 9 atoms in the conventional cell
Cell: a = 4.814 Å, c = 4.851 Å
Cd ×1 at 0.0000 0.0000 0.0000
As ×2 at 0.6667 0.3333 0.5000
O ×6 at 0.6243 0.6243 0.7088
Volume 97.4 Å³ per formula unit, formation energy -13.96 eV per formula unit
Same arrangement of atoms: V2UO6, HgAs2O6, PdAs2O6, MnAs2O6

---

### CdPr2As2O
Space group C2/m (No. 12), 12 atoms in the conventional cell
Cell: a = 6.952 Å, b = 4.184 Å, c = 8.986 Å, β = 91.09 °
Pr ×4 at 0.8110 0.0000 0.6510
Cd ×2 at 0.5000 0.0000 0.0000
As ×4 at 0.8397 0.0000 0.1732
O ×2 at 0.5000 0.0000 0.5000
Volume 130.7 Å³ per formula unit, formation energy -8.59 eV per formula unit

---

### SrCdAs2O7
Space group P-1 (No. 2), 22 atoms in the conventional cell
Cell: a = 5.769 Å, b = 7.108 Å, c = 7.424 Å, α = 100.91 °, β = 90.30 °, γ = 98.97 °
Sr ×2 at 0.6842 0.2744 0.9357
Cd ×2 at 0.3160 0.8336 0.6003
As ×2 at 0.8187 0.7809 0.8230
As ×2 at 0.7933 0.6688 0.3863
O ×2 at 0.9343 0.2248 0.6425
O ×2 at 0.7659 0.6368 0.9745
O ×2 at 0.7909 0.6213 0.6096
O ×2 at 0.6069 0.9161 0.8222
O ×2 at 0.5916 0.8154 0.3760
O ×2 at 0.2874 0.5547 0.7297
O ×2 at 0.0927 0.8988 0.8410
Volume 147.5 Å³ per formula unit, formation energy -22.05 eV per formula unit

---

## Crystal structures (±0.05 eV per atom)

CdSnAs2
Space group R-3m (No. 166), 12 atoms in the conventional cell
Cell: a = 3.947 Å, c = 19.723 Å
Cd ×3 at 0.3333 0.6667 0.1667
Sn ×3 at 0.0000 0.0000 0.0000
As ×6 at 0.6667 0.3333 0.0822
Volume 88.7 Å³ per formula unit, formation energy -0.12 eV per formula unit

CdSnAs2
Space group Amm2 (No. 38), 48 atoms in the conventional cell
Cell: a = 3.837 Å, b = 3.986 Å, c = 74.712 Å
Cd ×2 at 0.0000 0.0000 0.3451
Cd ×2 at 0.0000 0.5000 0.3803
Cd ×2 at 0.5000 0.5000 0.2448
Cd ×2 at 0.5000 0.0000 0.2790
Cd ×2 at 0.0000 0.0000 0.2105
Cd ×2 at 0.5000 0.5000 0.1724
Sn ×2 at 0.0000 0.0000 0.1324
Sn ×2 at 0.5000 0.0000 0.5893
Sn ×2 at 0.0000 0.5000 0.5472
Sn ×2 at 0.5000 0.0000 0.5054
Sn ×2 at 0.0000 0.5000 0.4635
Sn ×2 at 0.5000 0.0000 0.4219
As ×2 at 0.5000 0.0000 0.6250
As ×2 at 0.0000 0.5000 0.5831
As ×2 at 0.5000 0.0000 0.5413
As ×2 at 0.0000 0.5000 0.4995
As ×2 at 0.5000 0.0000 0.4579
As ×2 at 0.0000 0.5000 0.4157
As ×2 at 0.5000 0.0000 0.3704
As ×2 at 0.0000 0.5000 0.3221
As ×2 at 0.5000 0.5000 0.3019
As ×2 at 0.0000 0.0000 0.2536
As ×2 at 0.5000 0.5000 0.2091
As ×2 at 0.0000 0.0000 0.1676
Volume 95.2 Å³ per formula unit, formation energy -0.15 eV per formula unit

YbCd2As2
Space group P-3m1 (No. 164), 5 atoms in the conventional cell
Cell: a = 4.377 Å, c = 7.094 Å
Yb ×1 at 0.0000 0.0000 0.0000
Cd ×2 at 0.3333 0.6667 0.6342
As ×2 at 0.3333 0.6667 0.2355
Volume 117.7 Å³ per formula unit, formation energy -3.49 eV per formula unit

CeAs
Space group Fm-3m (No. 225), 8 atoms in the conventional cell
Cell: a = 6.045 Å
Ce ×4 at 0.5000 0.0000 0.5000
As ×4 at 0.0000 0.0000 0.5000
Volume 55.2 Å³ per formula unit, formation energy -3.43 eV per formula unit